Relaxed crystal structures (calculated, ±5 kJ/mol per atom)

### LiY4Ge4
Space group Pnma (No. 62), 36 atoms in the conventional cell
Cell: a = 7.090 Å, b = 14.666 Å, c = 7.658 Å
Li ×4 at 0.1608 0.2500 0.0256
Y ×8 at 0.3293 0.3719 0.6768
Y ×8 at 0.0156 0.9024 0.6863
Ge ×4 at 0.0178 0.2500 0.5855
Ge ×4 at 0.2830 0.2500 0.3641
Ge ×8 at 0.1668 0.4644 0.9652
Volume 199.1 Å³ per formula unit, formation energy −813 kJ/mol

### VH7N2O5
Space group Pnma (No. 62), 60 atoms in the conventional cell
Cell: a = 8.290 Å, b = 6.863 Å, c = 9.114 Å
V ×4 at 0.7317 0.7500 0.7245
H ×4 at 0.5655 0.7500 0.0203
H ×4 at 0.6831 0.7500 0.1687
H ×8 at 0.5068 0.6294 0.1715
H ×4 at 0.4809 0.7500 0.5463
H ×8 at 0.6325 0.6299 0.4671
N ×4 at 0.6017 0.7500 0.5275
N ×4 at 0.5666 0.7500 0.1324
O ×8 at 0.7357 0.9417 0.8717
O ×8 at 0.6647 0.0109 0.7344
O ×4 at 0.9096 0.7500 0.6548
Volume 129.6 Å³ per formula unit, formation energy −1174 kJ/mol

### Pr3S4
Space group I-43d (No. 220), 28 atoms in the conventional cell
Cell: a = 8.496 Å
Pr ×12 at 0.2500 0.8750 0.0000
S ×16 at 0.5752 0.0752 0.4248
Volume 153.3 Å³ per formula unit, formation energy −1630 kJ/mol
Same arrangement of atoms: U3Se4, Dy3Se4, Ce3S4, Nd3Se4

### KCeH2S2O9
Space group P2_1/c (No. 14), 60 atoms in the conventional cell
Cell: a = 10.056 Å, b = 8.441 Å, c = 10.216 Å, β = 117.92 °
K ×4 at 0.2844 0.3172 0.8093
Ce ×4 at 0.2347 0.6625 0.4603
H ×4 at 0.2317 0.9882 0.5796
H ×4 at 0.1033 0.0122 0.4183
S ×4 at 0.9840 0.3092 0.3941
S ×4 at 0.4573 0.8675 0.8225
O ×4 at 0.2012 0.9627 0.4764
O ×4 at 0.8338 0.3849 0.3300
O ×4 at 0.4567 0.7521 0.9310
O ×4 at 0.3301 0.9775 0.7901
O ×4 at 0.6017 0.9510 0.8851
O ×4 at 0.4362 0.7886 0.6866
O ×4 at 0.9727 0.1671 0.3044
O ×4 at 0.0237 0.2645 0.5471
O ×4 at 0.0973 0.4137 0.3887
Volume 191.6 Å³ per formula unit, formation energy −3078 kJ/mol

### TiO2
Space group C2 (No. 5), 18 atoms in the conventional cell
Cell: a = 9.429 Å, b = 5.420 Å, c = 5.920 Å, β = 90.18 °
Ti ×4 at 0.7726 0.2288 0.1669
Ti ×2 at 0.0000 0.5482 0.5000
O ×4 at 0.7071 0.4162 0.9365
O ×4 at 0.5632 0.8527 0.7270
O ×4 at 0.8567 0.7344 0.6068
Volume 50.4 Å³ per formula unit, formation energy −893 kJ/mol

### Na4Al3Si3ClO12
Space group C2 (No. 5), 46 atoms in the conventional cell
Cell: a = 12.455 Å, b = 8.863 Å, c = 8.777 Å, β = 134.63 °
Na ×4 at 0.6791 0.3216 0.3506
Na ×4 at 0.8261 0.1775 0.0026
Al ×2 at 0.5000 0.2485 0.5000
Al ×4 at 0.2493 0.4985 0.2587
Si ×4 at 0.5103 0.0013 0.7586
Si ×2 at 0.0000 0.2538 0.5000
Cl ×2 at 0.0000 0.9996 0.0000
O ×4 at 0.6448 0.3529 0.5676
O ×4 at 0.1306 0.5640 0.2853
O ×4 at 0.4472 0.8591 0.5910
O ×4 at 0.8551 0.1572 0.3044
O ×4 at 0.8562 0.4355 0.0030
O ×4 at 0.5773 0.1313 0.7185
Volume 344.8 Å³ per formula unit, formation energy −6744 kJ/mol